## Crystal structures of Ca4PtN4 (calculated, from a machine-learned potential, ±7 meV/atom)

A) P-1, 136.8 Å³ per formula unit, relative energy 0 meV/atom; a = 5.921 Å, b = 6.232 Å, c = 8.196 Å, α = 90.0 °, β = 106.5 °, γ = 108.5 °
   Ca: 5 N at 2.32–2.77 Å
   Pt: 4 N at 1.95–2.15 Å
   N: 1 Pt at 1.95–2.15 Å, 5 Ca at 2.32–2.77 Å
B) Pnma, 161.2 Å³ per formula unit, relative energy 32 meV/atom; a = 13.419 Å, b = 3.346 Å, c = 14.363 Å
   Ca: 4 to 6 N at 2.21–2.54 Å
   Pt: 2 Pt at 3.35 Å
   N: 1 N at 1.33 Å, 5 Ca at 2.21–2.54 Å

## Relaxed crystal structure (±5 kJ/mol per atom)

CaPtP
Space group Pmc2_1 (No. 26), 12 atoms in the conventional cell
Cell: a = 4.316 Å, b = 8.307 Å, c = 6.503 Å
Ca ×2 at 0.0000 0.3713 0.8641; neighbours 6 P at 2.97–3.12 Å, 6 Pt at 3.24–3.39 Å, 7 Ca at 3.68–4.39 Å
Ca ×2 at 0.0000 0.9149 0.9320; neighbours 4 P at 2.98 Å, 6 Pt at 3.00–3.20 Å, 7 Ca at 3.55–4.39 Å
P ×2 at 0.5000 0.4296 0.1687; neighbours 3 Pt at 2.27 Å, 4 Ca at 2.97–3.00 Å
P ×2 at 0.5000 0.1162 0.7481; neighbours 3 Pt at 2.43 Å, 6 Ca at 2.98–3.12 Å
Pt ×2 at 0.5000 0.1588 0.1180; neighbours 3 P at 2.27–2.44 Å, 1 Pt at 2.84 Å, 6 Ca at 3.03–3.24 Å
Pt ×2 at 0.5000 0.3310 0.4948; neighbours 3 P at 2.27–2.43 Å, 1 Pt at 2.84 Å, 6 Ca at 3.00–3.39 Å
Volume 58.3 Å³ per formula unit, formation energy -325 kJ/mol

## Crystal structures of CaPtSi (±1.9 kJ/mol)

1) P2_1/c, 58.2 Å³ per formula unit, relative energy 0.0 kJ/mol; a = 5.881 Å, b = 5.784 Å, c = 7.687 Å, β = 117.1 °
   Ca (0.205, 0.127, 0.886): 6 Pt at 2.93–3.41 Å, 6 Si at 3.01–3.46 Å, 6 Ca at 3.43–4.10 Å
   Si (0.231, 0.621, 0.051): 3 Pt at 2.36–2.44 Å, 6 Ca at 3.01–3.46 Å
   Pt (0.379, 0.608, 0.809): 3 Si at 2.36–2.44 Å, 1 Pt at 2.89 Å, 6 Ca at 2.93–3.41 Å
2) Pnma, 55.2 Å³ per formula unit, relative energy 10.7 kJ/mol; a = 7.101 Å, b = 4.323 Å, c = 7.197 Å
   Ca (0.004, 0.250, 0.689): 6 Pt at 2.97–3.24 Å, 6 Si at 3.00–3.23 Å, 6 Ca at 3.47–4.32 Å
   Si (0.325, 0.750, 0.583): 4 Pt at 2.50–2.60 Å, 6 Ca at 3.00–3.23 Å
   Pt (0.191, 0.750, 0.904): 4 Si at 2.50–2.60 Å, 6 Ca at 2.97–3.24 Å
3) P2_13, 63.0 Å³ per formula unit, relative energy 5.1 kJ/mol; a = 6.317 Å
   Ca (0.627, 0.373, 0.873): 7 Pt at 3.15–3.71 Å, 4 Si at 3.19–3.22 Å, 6 Ca at 3.87 Å
   Si (0.167, 0.333, 0.667): 3 Pt at 2.30 Å, 4 Ca at 3.19–3.22 Å
   Pt (0.579, 0.921, 0.079): 3 Si at 2.30 Å, 7 Ca at 3.15–3.71 Å